# Cs2KAlQ6 (Fm-3m), Q = Cl, Br and I (computed, ±3 kJ/mol per atom)

compound,a (Å),Q–Al distance (Å),formation energy (kJ/mol)
Cs2KAlCl6,10.501,2.32,−2114
Cs2KAlBr6,11.087,2.48,−1724
Cs2KAlI6,11.982,2.73,−1295

---

# Cs2KQCl6 (Fm-3m), Q = Al, In and Tl

compound,a (Å),volume per formula unit (Å³),energy of formation (kJ/mol)
Cs2KAlCl6,10.501,289.5,-2114
Cs2KInCl6,10.806,315.4,-1929
Cs2KTlCl6,10.907,324.4,-1703